## Relaxed crystal structures (calculated, machine-learned potential, ±3 kJ/mol per atom)

### Li9Co7O16
Space group P2 (No. 3), 32 atoms in the conventional cell
Cell: a = 9.457 Å, b = 2.798 Å, c = 9.709 Å, β = 100.32 °
Li ×2 at 0.2500 0.4995 0.3733
Li ×2 at 0.2491 0.5069 0.8751
Li ×2 at 0.2530 0.9998 0.6250
Li ×2 at 0.7600 0.0012 0.8844
Li ×1 at 0.0000 0.4924 0.0000
Co ×2 at 0.9978 0.9960 0.2446
Co ×1 at 0.5000 0.0003 0.5000
Co ×1 at 0.5000 0.0002 0.0000
Co ×2 at 0.5023 0.5003 0.7502
Co ×1 at 0.0000 0.4977 0.5000
O ×2 at 0.1117 0.5050 0.1957
O ×2 at 0.6091 0.5002 0.4351
O ×2 at 0.1090 0.4942 0.6842
O ×2 at 0.1087 0.9973 0.4355
O ×2 at 0.6108 0.0003 0.6850
O ×2 at 0.1189 0.0037 0.9208
O ×2 at 0.6103 0.5001 0.9360
O ×2 at 0.6069 0.0002 0.1864
Volume 252.8 Å³ per formula unit, formation energy -5358 kJ/mol

### Li3Co4O8
Space group R-3m (No. 166), 45 atoms in the conventional cell
Cell: a = 5.584 Å, c = 14.045 Å
Li ×9 at 0.1667 0.8333 0.3333
Co ×3 at 0.3333 0.6667 0.1667
Co ×9 at 0.8333 0.6667 0.1667
O ×6 at 0.6667 0.3333 0.0940
O ×18 at 0.1693 0.8307 0.0961
Volume 126.4 Å³ per formula unit, formation energy -2332 kJ/mol
Same arrangement of atoms: Li3Cr4O8, Li3Fe4O8

## Relaxed crystal structure

### Li4Co9O18
Space group Pmc2_1 (No. 26), 62 atoms in the conventional cell
Cell: a = 2.782 Å, b = 8.703 Å, c = 22.765 Å
Li ×2; neighbours 5 O at 2.00–2.04 Å
Li ×2; neighbours 5 O at 1.98–2.25 Å
Li ×2; neighbours 5 O at 2.03–2.20 Å
Li ×2; neighbours 7 O at 2.14–2.37 Å
Co ×2; neighbours 6 O at 1.86–2.03 Å
Co ×2; neighbours 6 O at 1.84–1.92 Å
Co ×2; neighbours 6 O at 1.82–2.01 Å
Co ×2; neighbours 6 O at 1.86–1.90 Å
Co ×2; neighbours 6 O at 1.82–1.89 Å
Co ×2; neighbours 6 O at 1.83–1.91 Å
Co ×2; neighbours 5 O at 1.89–2.04 Å
Co ×2; neighbours 6 O at 1.83–1.89 Å
Co ×2; neighbours 6 O at 1.83–1.94 Å
O ×2; neighbours 4 Co at 1.89–2.03 Å
O ×2; neighbours 3 Co at 1.86 Å
O ×2; neighbours 2 Co at 1.83 Å, 2 Li at 2.00 Å
O ×2; neighbours 3 Co at 1.90–1.92 Å, 2 Li at 2.08 Å
O ×2; neighbours 3 Co at 1.86–1.89 Å, 2 Li at 2.25 Å
O ×2; neighbours 3 Co at 1.86–2.04 Å, 1 Li at 1.98 Å
O ×2; neighbours 3 Co at 1.88–1.90 Å, 2 Li at 2.02 Å
O ×2; neighbours 3 Co at 1.82–1.85 Å
O ×2; neighbours 3 Co at 1.85–1.87 Å
O ×2; neighbours 3 Co at 1.86 Å, 1 Li at 2.04 Å
O ×2; neighbours 2 Co at 1.84 Å, 2 Li at 2.04 Å
O ×2; neighbours 3 Co at 1.89–1.91 Å, 2 Li at 2.16 Å
O ×2; neighbours 3 Co at 1.84–1.89 Å, 2 Li at 2.14 Å
O ×2; neighbours 3 Co at 1.82 Å, 1 Li at 2.37 Å
O ×2; neighbours 3 Co at 1.86–1.88 Å, 2 Li at 2.03 Å
O ×2; neighbours 3 Co at 1.89–1.94 Å, 2 Li at 2.25 Å
O ×2; neighbours 3 Co at 1.87–1.89 Å
O ×2; neighbours 3 Co at 1.83 Å, 1 Li at 2.20 Å
Volume 275.6 Å³ per formula unit, formation energy -4011 kJ/mol